# Relaxed crystal structures (computed, from a machine-learned potential, ±0.05 eV per atom)

Li3CrCPO7
Space group P-1 (No. 2), 26 atoms in the conventional cell
Cell: a = 5.012 Å, b = 6.369 Å, c = 8.546 Å, α = 90.23 °, β = 94.07 °, γ = 90.09 °
Li ×2; neighbours 4 O at 1.86–2.15 Å
Li ×2; neighbours 5 O at 1.99–2.29 Å
Li ×2; neighbours 5 O at 1.99–2.25 Å
Cr ×2; neighbours 5 O at 2.00–2.40 Å
P ×2; neighbours 4 O at 1.52–1.54 Å
C ×2; neighbours 3 O at 1.26–1.30 Å
O ×2; neighbours 1 P at 1.52 Å, 2 Li at 2.08 Å, 1 Cr at 2.40 Å
O ×2; neighbours 1 C at 1.30 Å, 1 Cr at 2.05 Å, 2 Li at 2.25–2.29 Å
O ×2; neighbours 1 C at 1.26 Å, 1 Li at 1.86 Å
O ×2; neighbours 1 P at 1.54 Å, 1 Cr at 2.07 Å, 2 Li at 2.15–2.17 Å
O ×2; neighbours 1 C at 1.29 Å, 3 Li at 1.92–1.99 Å
O ×2; neighbours 1 P at 1.54 Å, 1 Cr at 2.00 Å, 2 Li at 2.15 Å
O ×2; neighbours 1 P at 1.54 Å, 1 Cr at 2.00 Å, 2 Li at 2.13 Å
Volume 136.1 Å³ per formula unit, formation energy -29.53 eV per formula unit

YNi4P2
Space group P4_2/mnm (No. 136), 14 atoms in the conventional cell
Cell: a = 7.081 Å, c = 3.585 Å
Y ×2; neighbours 6 P at 2.80–2.84 Å, 12 Ni at 3.04–3.16 Å, 2 Y at 3.59 Å
Ni ×8; neighbours 3 P at 2.30 Å, 6 Ni at 2.52–2.61 Å, 3 Y at 3.04–3.16 Å
P ×4; neighbours 6 Ni at 2.30 Å, 3 Y at 2.80–2.84 Å
Volume 89.9 Å³ per formula unit, formation energy -6.25 eV per formula unit

Fe10OF19
Space group Amm2 (No. 38), 60 atoms in the conventional cell
Cell: a = 3.236 Å, b = 6.641 Å, c = 33.066 Å
Fe ×2; neighbours 6 F at 1.98–2.11 Å
Fe ×2; neighbours 1 O at 1.96 Å, 5 F at 2.03–2.11 Å
Fe ×2; neighbours 6 F at 1.99–2.11 Å
Fe ×2; neighbours 6 F at 1.98–2.09 Å
Fe ×2; neighbours 6 F at 1.99–2.09 Å
Fe ×2; neighbours 6 F at 1.99–2.10 Å
Fe ×2; neighbours 6 F at 1.99–2.09 Å
Fe ×2; neighbours 6 F at 1.98–2.11 Å
Fe ×2; neighbours 6 F at 1.99–2.09 Å
Fe ×2; neighbours 2 O at 1.91 Å, 4 F at 1.99–2.21 Å
O ×2; neighbours 3 Fe at 1.91–1.96 Å
F ×4; neighbours 3 Fe at 1.98–2.11 Å
F ×4; neighbours 3 Fe at 1.99–2.09 Å
F ×2; neighbours 3 Fe at 2.03–2.08 Å
F ×2; neighbours 3 Fe at 1.98–2.09 Å
F ×2; neighbours 3 Fe at 1.99–2.11 Å
F ×4; neighbours 3 Fe at 1.99–2.09 Å
F ×2; neighbours 3 Fe at 1.99–2.10 Å
F ×2; neighbours 3 Fe at 1.99–2.09 Å
F ×2; neighbours 3 Fe at 2.01–2.09 Å
F ×2; neighbours 3 Fe at 1.98–2.09 Å
F ×4; neighbours 3 Fe at 1.99–2.09 Å
F ×4; neighbours 3 Fe at 1.99–2.11 Å
F ×2; neighbours 3 Fe at 1.99–2.21 Å
F ×2; neighbours 3 Fe at 1.98–2.11 Å
Volume 355.3 Å³ per formula unit, formation energy -72.67 eV per formula unit

MgMn6O6F6
Space group P2/m (No. 10), 19 atoms in the conventional cell
Cell: a = 5.156 Å, b = 3.044 Å, c = 14.435 Å, β = 100.00 °
Mg ×1; neighbours 4 F at 1.98 Å, 2 O at 2.04 Å
Mn ×1; neighbours 4 O at 1.97 Å, 2 F at 2.14 Å
Mn ×2; neighbours 2 O at 1.82–1.89 Å, 4 F at 2.01–2.09 Å
Mn ×2; neighbours 3 O at 1.93–2.04 Å, 1 F at 2.08 Å
Mn ×1; neighbours 4 O at 1.95 Å, 2 F at 2.37 Å
O ×2; neighbours 3 Mn at 1.97–2.04 Å, 1 Mg at 2.04 Å
O ×2; neighbours 3 Mn at 1.82–1.93 Å
O ×2; neighbours 3 Mn at 1.89–1.95 Å
F ×2; neighbours 3 Mn at 2.08 Å
F ×2; neighbours 3 Mn at 2.01–2.37 Å
F ×2; neighbours 2 Mg at 1.98 Å, 1 Mn at 2.14 Å
Volume 223.1 Å³ per formula unit, formation energy -46.79 eV per formula unit

Li2Ce2Ge3
Space group Cmcm (No. 63), 28 atoms in the conventional cell
Cell: a = 4.441 Å, b = 18.719 Å, c = 6.904 Å
Li ×8; neighbours 4 Ge at 2.57–2.74 Å, 1 Li at 2.59 Å, 5 Ce at 3.12–3.65 Å
Ce ×4; neighbours 6 Li at 3.12–3.15 Å, 8 Ge at 3.13–3.64 Å, 5 Ce at 3.93–4.44 Å
Ce ×4; neighbours 9 Ge at 3.13–3.32 Å, 4 Li at 3.65 Å, 7 Ce at 3.93–4.44 Å
Ge ×4; neighbours 6 Li at 2.63–2.74 Å, 5 Ce at 3.16–3.64 Å
Ge ×8; neighbours 2 Ge at 2.49–2.52 Å, 1 Li at 2.57 Å, 6 Ce at 3.13–3.32 Å
Volume 143.5 Å³ per formula unit, formation energy -5.43 eV per formula unit

HfMo2
Space group P6_3/mmc (No. 194), 24 atoms in the conventional cell
Cell: a = 5.336 Å, c = 17.326 Å
Hf ×4; neighbours 12 Mo at 3.09–3.13 Å, 4 Hf at 3.26–3.28 Å
Hf ×4; neighbours 12 Mo at 3.12 Å, 4 Hf at 3.24–3.26 Å
Mo ×4; neighbours 6 Mo at 2.64–2.69 Å, 6 Hf at 3.12 Å
Mo ×6; neighbours 6 Mo at 2.64–2.67 Å, 6 Hf at 3.12 Å
Mo ×6; neighbours 6 Mo at 2.62–2.72 Å, 6 Hf at 3.09–3.12 Å
Volume 53.4 Å³ per formula unit, formation energy -0.44 eV per formula unit

Y2Mo2O7
Space group Fd-3m (No. 227), 88 atoms in the conventional cell
Cell: a = 10.219 Å
Y ×16; neighbours 8 O at 2.21–2.45 Å
Mo ×16; neighbours 6 O at 2.02 Å
O ×8; neighbours 4 Y at 2.21 Å
O ×48; neighbours 2 Mo at 2.02 Å, 2 Y at 2.45 Å
Volume 133.4 Å³ per formula unit, formation energy -31.67 eV per formula unit

VCo2Ni
Space group R-3m (No. 166), 36 atoms in the conventional cell
Cell: a = 5.009 Å, c = 18.161 Å
V ×3; neighbours 6 Co at 2.49 Å, 6 Ni at 2.50 Å, 6 V at 3.60 Å
V ×6; neighbours 9 Co at 2.42–2.51 Å, 3 Ni at 2.58 Å, 6 V at 3.40–3.60 Å
Co ×18; neighbours 4 V at 2.42–2.51 Å, 6 Co at 2.45–2.56 Å, 2 Ni at 2.47 Å
Ni ×9; neighbours 4 Co at 2.47 Å, 4 V at 2.50–2.58 Å, 4 Ni at 2.50 Å
Volume 43.9 Å³ per formula unit, formation energy -0.66 eV per formula unit